# Relaxed crystal structure (calculated, ±3 kJ/mol per atom)

### MgCo5P8O28
Space group P1 (No. 1), 42 atoms in the conventional cell
Cell: a = 6.231 Å, b = 8.210 Å, c = 9.880 Å, α = 71.79 °, β = 89.22 °, γ = 85.86 °
Mg ×1 at 0.9798 0.1803 0.3907; neighbours 5 O at 1.97–2.12 Å
Co ×1 at 0.6910 0.8868 0.3745; neighbours 5 O at 1.81–2.09 Å
Co ×1 at 0.6727 0.8675 0.9341; neighbours 6 O at 1.85–2.08 Å
Co ×1 at 0.5097 0.4938 0.9975; neighbours 6 O at 1.84–2.09 Å
Co ×1 at 0.3656 0.1211 0.0612; neighbours 6 O at 1.93–2.16 Å
Co ×1 at 0.2992 0.1119 0.6428; neighbours 5 O at 1.75–2.22 Å
P ×1 at 0.8507 0.1960 0.9780; neighbours 4 O at 1.48–1.57 Å
P ×1 at 0.7940 0.1876 0.6789; neighbours 4 O at 1.46–1.60 Å
P ×1 at 0.7330 0.5505 0.2583; neighbours 4 O at 1.49–1.61 Å
P ×1 at 0.5098 0.7469 0.6816; neighbours 4 O at 1.52–1.54 Å
P ×1 at 0.4724 0.2648 0.3200; neighbours 4 O at 1.52–1.56 Å
P ×1 at 0.2591 0.4506 0.7485; neighbours 4 O at 1.45–1.61 Å
P ×1 at 0.1920 0.8238 0.3187; neighbours 4 O at 1.45–1.63 Å
P ×1 at 0.1763 0.7921 0.0192; neighbours 4 O at 1.50–1.56 Å
O ×1 at 0.9704 0.8560 0.9315; neighbours 1 P at 1.52 Å, 1 Co at 1.85 Å
O ×1 at 0.9812 0.1048 0.6123; neighbours 1 P at 1.55 Å, 1 Co at 2.02 Å, 1 Mg at 2.08 Å
O ×1 at 0.9195 0.4222 0.2761; neighbours 1 P at 1.49 Å, 1 Mg at 1.97 Å
O ×1 at 0.8989 0.2133 0.8174; neighbours 2 P at 1.57–1.60 Å
O ×1 at 0.7632 0.3666 0.9915; neighbours 1 P at 1.51 Å, 1 Co at 1.84 Å
O ×1 at 0.6998 0.3457 0.5780; neighbours 1 P at 1.46 Å
O ×1 at 0.7483 0.6855 0.3292; neighbours 1 P at 1.49 Å, 1 Co at 1.85 Å
O ×1 at 0.6771 0.8092 0.5668; neighbours 1 P at 1.52 Å, 1 Co at 1.81 Å
O ×1 at 0.6643 0.6394 0.1002; neighbours 1 P at 1.55 Å, 2 Co at 2.07 Å
O ×1 at 0.6705 0.1369 0.3598; neighbours 1 P at 1.53 Å, 1 Co at 2.01 Å, 1 Mg at 2.03 Å
O ×1 at 0.6800 0.0608 0.0279; neighbours 1 P at 1.56 Å, 2 Co at 2.03–2.08 Å
O ×1 at 0.6031 0.7039 0.8335; neighbours 1 P at 1.54 Å, 2 Co at 1.98–2.08 Å
O ×1 at 0.6242 0.0532 0.7435; neighbours 1 P at 1.57 Å, 2 Co at 2.03–2.22 Å
O ×1 at 0.5263 0.4457 0.3237; neighbours 2 P at 1.56–1.61 Å
O ×1 at 0.4432 0.5742 0.6716; neighbours 2 P at 1.54–1.61 Å
O ×1 at 0.3912 0.9341 0.2709; neighbours 1 P at 1.57 Å, 2 Co at 2.09–2.16 Å
O ×1 at 0.4042 0.2933 0.1669; neighbours 1 P at 1.52 Å, 2 Co at 2.03–2.09 Å
O ×1 at 0.3535 0.9192 0.9659; neighbours 1 P at 1.55 Å, 2 Co at 2.04–2.15 Å
O ×1 at 0.3200 0.8791 0.6606; neighbours 1 P at 1.52 Å, 1 Co at 1.86 Å
O ×1 at 0.3680 0.3551 0.8947; neighbours 1 P at 1.55 Å, 2 Co at 2.00–2.10 Å
O ×1 at 0.2949 0.2002 0.4262; neighbours 1 P at 1.52 Å, 1 Mg at 2.03 Å, 1 Co at 2.03 Å
O ×1 at 0.2731 0.3136 0.6696; neighbours 1 P at 1.55 Å, 1 Co at 1.75 Å
O ×1 at 0.2329 0.6637 0.4328; neighbours 1 P at 1.45 Å
O ×1 at 0.2506 0.6157 0.0150; neighbours 1 P at 1.50 Å, 1 Co at 1.87 Å
O ×1 at 0.1206 0.7838 0.1752; neighbours 2 P at 1.56–1.63 Å
O ×1 at 0.0519 0.5434 0.7478; neighbours 1 P at 1.45 Å
O ×1 at 0.9998 0.9465 0.3417; neighbours 1 P at 1.57 Å, 1 Co at 2.02 Å, 1 Mg at 2.12 Å
O ×1 at 0.0548 0.1363 0.0594; neighbours 1 P at 1.48 Å, 1 Co at 1.93 Å
Volume 478.9 Å³ per formula unit, formation energy -8479 kJ/mol

---

# Relaxed crystal structure (±5 kJ/mol per atom)

LiMg14C
Space group P1 (No. 1), 16 atoms in the conventional cell
Cell: a = 6.315 Å, b = 6.324 Å, c = 8.673 Å, α = 89.80 °, β = 89.86 °, γ = 76.25 °
Li ×1 at 0.3674 0.8625 0.8735; neighbours 11 Mg at 2.91–3.32 Å
Mg ×1 at 0.3574 0.9418 0.3786; neighbours 10 Mg at 3.08–3.50 Å
Mg ×1 at 0.9620 0.3966 0.3748; neighbours 11 Mg at 3.02–3.35 Å
Mg ×1 at 0.3576 0.4028 0.8779; neighbours 1 C at 2.42 Å, 8 Mg at 2.80–3.08 Å, 1 Li at 2.92 Å
Mg ×1 at 0.4854 0.3896 0.3714; neighbours 11 Mg at 3.02–3.39 Å
Mg ×1 at 0.8969 0.8482 0.8729; neighbours 1 C at 2.40 Å, 8 Mg at 2.85–3.03 Å, 2 Li at 2.99–3.32 Å
Mg ×1 at 0.8531 0.9408 0.3781; neighbours 10 Mg at 3.03–3.51 Å
Mg ×1 at 0.0457 0.1877 0.7004; neighbours 1 C at 2.41 Å, 9 Mg at 2.91–3.38 Å, 1 Li at 2.94 Å
Mg ×1 at 0.0533 0.1740 0.0577; neighbours 1 C at 2.47 Å, 11 Mg at 2.87–3.51 Å, 1 Li at 2.92 Å
Mg ×1 at 0.6796 0.5656 0.6766; neighbours 10 Mg at 2.91–3.32 Å, 1 Li at 2.93 Å
Mg ×1 at 0.6904 0.5473 0.0589; neighbours 1 C at 2.49 Å, 10 Mg at 2.87–3.34 Å, 1 Li at 2.96 Å
Mg ×1 at 0.1664 0.6554 0.6016; neighbours 10 Mg at 2.97–3.38 Å, 1 Li at 3.12 Å
Mg ×1 at 0.1644 0.6618 0.1487; neighbours 10 Mg at 2.96–3.42 Å, 1 Li at 3.11 Å
Mg ×1 at 0.5871 0.1035 0.6638; neighbours 1 C at 2.34 Å, 9 Mg at 2.80–3.35 Å, 1 Li at 2.92 Å
Mg ×1 at 0.5902 0.0889 0.0876; neighbours 1 C at 2.34 Å, 9 Mg at 2.83–3.34 Å, 1 Li at 2.91 Å
C ×1 at 0.7431 0.2336 0.8776; neighbours 7 Mg at 2.34–2.49 Å
Volume 336.4 Å³ per formula unit, formation energy 218 kJ/mol